# Relaxed crystal structures (calculated, ±6 kJ/mol per atom)

CoAsS
Space group P2_1/c (No. 14), 12 atoms in the conventional cell
Cell: a = 5.810 Å, b = 4.964 Å, c = 6.752 Å, β = 95.08 °
Co ×4 at 0.5409 0.9985 0.2196; neighbours 2 S at 2.17–2.22 Å, 4 As at 2.36–2.65 Å, 2 Co at 2.57 Å
As ×4 at 0.2870 0.6763 0.9763; neighbours 4 Co at 2.36–2.65 Å, 1 S at 2.37 Å
S ×4 at 0.8006 0.8156 0.7486; neighbours 2 Co at 2.17–2.22 Å, 1 As at 2.37 Å
Volume 48.5 Å³ per formula unit, formation energy -50 kJ/mol

---

CoAsS
Space group P2_1/c (No. 14), 12 atoms in the conventional cell
Cell: a = 5.531 Å, b = 5.582 Å, c = 5.590 Å, β = 91.85 °
Co ×2 at 0.0000 0.5000 0.0000; neighbours 2 S at 2.25 Å, 4 As at 2.31 Å
Co ×2 at 0.5000 0.5000 0.5000; neighbours 4 S at 2.34 Å, 2 As at 2.35 Å
As ×4 at 0.8812 0.8767 0.8738; neighbours 3 Co at 2.31–2.35 Å, 1 As at 2.34 Å
S ×4 at 0.3776 0.6146 0.1099; neighbours 3 Co at 2.25–2.35 Å, 1 S at 2.26 Å
Volume 43.1 Å³ per formula unit, formation energy -100 kJ/mol

---

CoAsS
Space group Pmn2_1 (No. 31), 6 atoms in the conventional cell
Cell: a = 3.458 Å, b = 4.576 Å, c = 5.546 Å
Co ×2 at 0.5000 0.2388 0.4974; neighbours 3 S at 2.25–2.29 Å, 3 As at 2.31 Å
As ×2 at 0.0000 0.5433 0.3736; neighbours 1 S at 2.31 Å, 3 Co at 2.31 Å
S ×2 at 0.5000 0.0524 0.1229; neighbours 3 Co at 2.25–2.29 Å, 1 As at 2.31 Å
Volume 43.9 Å³ per formula unit, formation energy -161 kJ/mol

---

CoAsSe
Space group P2_13 (No. 198), 12 atoms in the conventional cell
Cell: a = 5.717 Å
Co ×4 at 0.0020 0.9980 0.4980; neighbours 3 As at 2.36 Å, 3 Se at 2.39 Å
As ×4 at 0.6225 0.3775 0.8775; neighbours 3 Co at 2.36 Å, 1 Se at 2.42 Å
Se ×4 at 0.3783 0.6217 0.1217; neighbours 3 Co at 2.39 Å, 1 As at 2.42 Å
Volume 46.7 Å³ per formula unit, formation energy -137 kJ/mol
Same arrangement of atoms: RhAsSe, NiAsS, CoPS, PdSbTe

---

Co5Sn2As2
Space group P-6m2 (No. 187), 9 atoms in the conventional cell
Cell: a = 4.052 Å, c = 9.606 Å
Co ×2 at 0.6667 0.3333 0.8672; neighbours 5 Co at 2.30–2.66 Å, 3 As at 2.61 Å, 3 Sn at 2.66 Å
Co ×2 at 0.6667 0.3333 0.3722; neighbours 2 Co at 2.30–2.46 Å, 3 As at 2.60 Å, 3 Sn at 2.64 Å
Co ×1 at 0.3333 0.6667 0.0000; neighbours 3 Sn at 2.34 Å, 2 As at 2.43 Å, 6 Co at 2.66 Å
Sn ×1 at 0.0000 0.0000 0.0000; neighbours 9 Co at 2.34–2.66 Å
Sn ×1 at 0.0000 0.0000 0.5000; neighbours 6 Co at 2.64 Å
As ×2 at 0.3333 0.6667 0.7468; neighbours 7 Co at 2.43–2.61 Å
Volume 136.6 Å³ per formula unit, formation energy -1 kJ/mol

---

TaCoAs
Space group Pnma (No. 62), 12 atoms in the conventional cell
Cell: a = 6.232 Å, b = 3.706 Å, c = 7.155 Å
Ta ×4 at 0.0242 0.7500 0.8304; neighbours 6 As at 2.63–3.59 Å, 6 Co at 2.84–2.95 Å, 6 Ta at 3.07–3.71 Å
Co ×4 at 0.1525 0.7500 0.4341; neighbours 4 As at 2.33–2.36 Å, 2 Co at 2.82 Å, 6 Ta at 2.84–2.95 Å
As ×4 at 0.2796 0.7500 0.1231; neighbours 4 Co at 2.33–2.36 Å, 6 Ta at 2.63–3.59 Å
Volume 41.3 Å³ per formula unit, formation energy -155 kJ/mol

---

Th2Co3As3
Space group R-3m (No. 166), 24 atoms in the conventional cell
Cell: a = 3.982 Å, c = 31.146 Å
Th ×6 at 0.0000 0.0000 0.7574; neighbours 7 Co at 2.89–3.64 Å, 7 As at 2.96–3.79 Å, 6 Th at 3.98 Å
Co ×6 at 0.3333 0.6667 0.5198; neighbours 3 As at 2.38 Å, 3 Co at 2.61 Å, 4 Th at 2.89–2.98 Å
Co ×3 at 0.3333 0.6667 0.6667; neighbours 6 As at 2.49 Å, 6 Th at 3.64 Å
As ×6 at 0.0000 0.0000 0.6358; neighbours 3 Co at 2.49 Å, 4 Th at 2.96–3.79 Å
As ×3 at 0.6667 0.3333 0.8333; neighbours 6 Co at 2.38 Å, 6 Th at 3.30 Å
Volume 142.6 Å³ per formula unit, formation energy -530 kJ/mol

---

ThCo2As2
Space group P4/nmm (No. 129), 10 atoms in the conventional cell, origin choice 2
Cell: a = 4.163 Å, c = 9.324 Å
Th ×2 at 0.2500 0.2500 0.2485; neighbours 9 Co at 3.11–3.40 Å, 9 As at 3.13–3.56 Å, 4 Th at 4.16 Å
Co ×2 at 0.2500 0.7500 0.0000; neighbours 4 As at 2.42 Å, 4 Co at 2.94 Å, 4 Th at 3.11 Å
Co ×2 at 0.2500 0.2500 0.6131; neighbours 5 As at 2.33–2.37 Å, 5 Th at 3.21–3.40 Å
As ×2 at 0.2500 0.7500 0.5000; neighbours 4 Co at 2.33 Å, 4 Th at 3.14 Å
As ×2 at 0.2500 0.2500 0.8668; neighbours 5 Co at 2.37–2.42 Å, 5 Th at 3.13–3.56 Å
Volume 80.8 Å³ per formula unit, formation energy -429 kJ/mol
Same arrangement of atoms: ThPt2Ge2, CeNi2Sn2, PrRh2As2, CeRh2P2

* * *

# Relaxed crystal structure (±1.5 kcal/mol per atom)

### UCoAs2
Space group P4/nmm (No. 129), 8 atoms in the conventional cell, origin choice 2
Cell: a = 3.919 Å, c = 9.178 Å
U ×2 at 0.2500 0.2500 0.7541; neighbours 9 As at 2.93–3.71 Å, 4 Co at 3.05 Å, 4 U at 3.92 Å
Co ×2 at 0.2500 0.7500 0.5000; neighbours 4 As at 2.39 Å, 4 Co at 2.77 Å, 4 U at 3.05 Å
As ×2 at 0.2500 0.2500 0.3501; neighbours 4 Co at 2.39 Å, 5 U at 2.93–3.71 Å
As ×2 at 0.2500 0.7500 0.0000; neighbours 4 As at 2.77 Å, 4 U at 2.99 Å
Volume 70.5 Å³ per formula unit, formation energy -73 kcal/mol
Same arrangement of atoms: CePdSb2, UCuSb2, PrCoSb2, UNiAs2